Li3X2P3O12 in P2_1/c (No. 14): X = Cr, Mo and W (computed, from a machine-learned potential, ±3 kJ/mol per atom)

| compound | a (Å) | b (Å) | c (Å) | β (°) | formation energy from the elements (kJ/mol) |
| --- | --- | --- | --- | --- | --- |
| Li3Cr2P3O12 | 8.282 | 8.567 | 14.302 | 124.9 | -4972 |
| Li3Mo2P3O12 | 8.487 | 8.849 | 14.757 | 125.1 | -4570 |
| Li3W2P3O12 | 8.487 | 8.865 | 14.763 | 124.9 | -4336 |

Li3EP2O8 in P2_1/c (No. 14): E = Cr, Mo and W (±0.03 eV/atom)

compound,a (Å),b (Å),c (Å),β (°),volume per formula unit (Å³),E–O distance (Å),formation energy (eV/atom)
Li3CrP2O8,4.832,17.442,7.665,125.8,130.9,1.96,-2.598
Li3MoP2O8,4.956,18.015,7.775,127.0,138.5,2.09,-2.453
Li3WP2O8,4.976,18.095,7.772,127.3,139.2,2.10,-2.368